Relaxed crystal structure (computed, ±5 kJ/mol per atom)

CsMg6Ti
Space group P-6m2 (No. 187), 8 atoms in the conventional cell
Cell: a = 6.722 Å, c = 5.306 Å
Cs ×1 at 0.3333 0.6667 0.0000; neighbours 12 Mg at 3.36 Å, 6 Ti at 4.70 Å, 2 Cs at 5.31 Å
Mg ×3 at 0.5125 0.0249 0.5000; neighbours 6 Mg at 3.11–3.29 Å, 2 Ti at 3.36 Å, 2 Cs at 3.37 Å
Mg ×3 at 0.8451 0.6902 0.0000; neighbours 6 Mg at 3.12–3.29 Å, 2 Ti at 3.21 Å, 2 Cs at 3.36 Å
Ti ×1 at 0.0000 0.0000 0.5000; neighbours 12 Mg at 3.21–3.36 Å, 6 Cs at 4.70 Å
Volume 207.6 Å³ per formula unit, formation energy 296 kJ/mol
Same arrangement of atoms: RbMg6Hf, RbMg6Zr, BaMg6La

* * *

Relaxed crystal structure (±1.2 kcal/mol per atom)

CsMg14V
Space group Amm2 (No. 38), 32 atoms in the conventional cell
Cell: a = 10.723 Å, b = 6.447 Å, c = 11.304 Å
Cs ×2 at 0.5000 0.0000 0.7069
Mg ×2 at 0.0000 0.5000 0.6598
Mg ×2 at 0.0000 0.0000 0.6573
Mg ×4 at 0.5000 0.7643 0.4409
Mg ×4 at 0.0000 0.7608 0.4121
Mg ×8 at 0.2433 0.7422 0.5759
Mg ×4 at 0.2660 0.0000 0.3224
Mg ×4 at 0.2177 0.5000 0.3332
V ×2 at 0.5000 0.5000 0.6562
Volume 390.7 Å³ per formula unit, formation energy 96 kcal/mol